Lowest-energy products of mixtures of solids, 0 K (computed, from a machine-learned potential)

Tb2O3 + Ti: no products of lower energy found
EuCl2 + Y: no products of lower energy found

---

PdI2 + YI3: no products of lower energy found
HoI3 + CoI2: no products of lower energy found
Ga2S3 + Co2S3 -> CoS2 + CoGa2S4   0 ± 5 kcal/mol
Sb2S3 + 3 Ni -> NiS + 2 NiSbS   -46 ± 6 kcal/mol
LiI + Cr: no products of lower energy found
BaS + SrS: no products of lower energy found